# Relaxed crystal structure (computed, ±5 kJ/mol per atom)

NbWTc2
Space group Fm-3m (No. 225), 16 atoms in the conventional cell
Cell: a = 6.268 Å
Nb ×4 at 0.0000 0.0000 0.0000; neighbours 8 Tc at 2.71 Å, 6 W at 3.13 Å
Tc ×8 at 0.7500 0.7500 0.2500; neighbours 4 W at 2.71 Å, 4 Nb at 2.71 Å, 6 Tc at 3.13 Å
W ×4 at 0.0000 0.0000 0.5000; neighbours 8 Tc at 2.71 Å, 6 Nb at 3.13 Å
Volume 61.6 Å³ per formula unit, formation energy -71 kJ/mol
Same arrangement of atoms: Rh2CuPb, Tb2IrPd, HfAu2Al, ZrCu2Au